Relaxed crystal structures (calculated, ±0.05 eV/atom)

### MgSi2
Space group Cm (No. 8), 24 atoms in the conventional cell
Cell: a = 11.345 Å, b = 3.540 Å, c = 12.080 Å, β = 114.45 °
Mg ×2 at 0.9722 0.5000 0.5030; neighbours 6 Si at 2.73–2.95 Å, 2 Mg at 3.35 Å
Mg ×2 at 0.3110 0.0000 0.7059; neighbours 7 Si at 2.73–3.05 Å
Mg ×2 at 0.5122 0.0000 0.0233; neighbours 6 Si at 2.79–2.98 Å, 1 Mg at 3.17 Å
Mg ×2 at 0.7357 0.0000 0.2898; neighbours 8 Si at 2.63–3.11 Å, 3 Mg at 3.17–3.35 Å
Si ×2 at 0.0961 0.5000 0.7506; neighbours 4 Si at 2.48–2.56 Å, 2 Mg at 2.73–3.05 Å
Si ×2 at 0.7762 0.0000 0.5203; neighbours 2 Si at 2.36 Å, 5 Mg at 2.63–2.92 Å
Si ×2 at 0.8897 0.5000 0.2368; neighbours 4 Si at 2.46–2.52 Å, 3 Mg at 2.74–2.95 Å
Si ×2 at 0.7932 0.0000 0.0758; neighbours 3 Si at 2.49–2.52 Å, 2 Mg at 2.92–2.98 Å
Si ×2 at 0.1273 0.0000 0.4379; neighbours 3 Si at 2.36–2.47 Å, 5 Mg at 2.83–3.11 Å
Si ×2 at 0.0178 0.0000 0.8472; neighbours 3 Si at 2.35–2.48 Å, 4 Mg at 2.79–2.87 Å
Si ×2 at 0.2415 0.0000 0.8966; neighbours 3 Si at 2.35–2.56 Å, 2 Mg at 2.73–2.81 Å
Si ×2 at 0.0285 0.0000 0.2128; neighbours 4 Si at 2.46–2.49 Å, 4 Mg at 2.78–2.84 Å
Volume 55.2 Å³ per formula unit, formation energy 0.200 eV/atom

### LiNiP4O12
Space group C222_1 (No. 20), 144 atoms in the conventional cell
Cell: a = 10.044 Å, b = 10.802 Å, c = 17.062 Å
Li ×8 at 0.6973 0.9296 0.6236; neighbours 3 O at 1.83–1.98 Å
Ni ×8 at 0.2107 0.2014 0.8908; neighbours 5 O at 1.95–2.09 Å
P ×8 at 0.9334 0.3950 0.3515; neighbours 4 O at 1.45–1.62 Å
P ×8 at 0.9847 0.2532 0.0127; neighbours 4 O at 1.48–1.63 Å
P ×4 at 0.0000 0.1210 0.7500; neighbours 4 O at 1.48–1.60 Å
P ×8 at 0.7993 0.0449 0.1938; neighbours 4 O at 1.46–1.65 Å
P ×4 at 0.9166 0.0000 0.5000; neighbours 4 O at 1.49–1.58 Å
O ×8 at 0.4586 0.9803 0.1329; neighbours 1 P at 1.45 Å, 1 Li at 1.85 Å
O ×8 at 0.0680 0.3348 0.2354; neighbours 1 O at 1.45 Å, 1 P at 1.62 Å
O ×8 at 0.1521 0.3036 0.4829; neighbours 1 P at 1.48 Å, 1 Ni at 2.09 Å
O ×8 at 0.9324 0.2796 0.4071; neighbours 2 P at 1.57–1.63 Å
O ×8 at 0.9312 0.2924 0.5539; neighbours 1 P at 1.48 Å, 1 Ni at 1.97 Å
O ×8 at 0.1068 0.1897 0.7908; neighbours 1 P at 1.48 Å, 1 Ni at 2.00 Å
O ×8 at 0.1868 0.1555 0.3562; neighbours 1 P at 1.47 Å, 1 Ni at 1.95 Å
O ×8 at 0.0199 0.1065 0.4829; neighbours 2 P at 1.58 Å
O ×8 at 0.2889 0.0577 0.6440; neighbours 2 P at 1.54–1.65 Å
O ×8 at 0.0632 0.0267 0.6877; neighbours 2 P at 1.59–1.60 Å
O ×8 at 0.1616 0.0279 0.9277; neighbours 1 P at 1.49 Å, 1 Li at 1.98 Å, 1 Ni at 2.04 Å
O ×8 at 0.7497 0.0551 0.2740; neighbours 1 P at 1.46 Å, 1 Li at 1.83 Å
Volume 231.4 Å³ per formula unit, formation energy -2.199 eV/atom

### Li3VO3F
Space group P-1 (No. 2), 32 atoms in the conventional cell
Cell: a = 5.045 Å, b = 7.597 Å, c = 7.607 Å, α = 97.90 °, β = 102.80 °, γ = 103.03 °
Li ×2 at 0.5028 0.3673 0.1313; neighbours 4 O at 1.96–2.12 Å, 2 F at 2.08–2.17 Å
Li ×2 at 0.5328 0.1306 0.3811; neighbours 5 O at 1.92–2.27 Å, 1 F at 2.17 Å
Li ×1 at 0.0000 0.5000 0.0000; neighbours 4 O at 2.00–2.06 Å, 2 F at 2.12 Å
Li ×1 at 0.5000 0.5000 0.5000; neighbours 2 F at 2.01 Å, 4 O at 2.02–2.20 Å
Li ×1 at 0.5000 0.0000 0.0000; neighbours 6 O at 2.06–2.12 Å
Li ×2 at 0.4931 0.7390 0.2445; neighbours 2 F at 1.96–2.06 Å, 4 O at 2.04–2.27 Å
Li ×2 at 0.0035 0.6144 0.3855; neighbours 4 O at 1.97–2.14 Å, 2 F at 2.05–2.16 Å
Li ×1 at 0.0000 0.0000 0.5000; neighbours 4 O at 1.99–2.12 Å, 2 F at 2.05 Å
V ×2 at 0.9895 0.2717 0.2410; neighbours 5 O at 1.75–2.10 Å, 1 F at 2.16 Å
V ×2 at 0.0303 0.8893 0.1487; neighbours 5 O at 1.71–2.09 Å, 1 F at 2.05 Å
O ×2 at 0.7688 0.2489 0.0006; neighbours 2 V at 1.88–2.02 Å, 4 Li at 2.00–2.12 Å
O ×2 at 0.7918 0.0130 0.2489; neighbours 2 V at 1.91–2.01 Å, 4 Li at 1.99–2.27 Å
O ×2 at 0.2194 0.1212 0.1127; neighbours 3 V at 1.89–2.10 Å, 3 Li at 2.05–2.27 Å
O ×2 at 0.7617 0.3624 0.3634; neighbours 1 V at 1.82 Å, 5 Li at 1.92–2.20 Å
O ×2 at 0.7589 0.1261 0.6477; neighbours 1 V at 1.71 Å, 5 Li at 2.04–2.14 Å
O ×2 at 0.2383 0.4766 0.2496; neighbours 1 V at 1.75 Å, 5 Li at 2.02–2.13 Å
F ×2 at 0.7505 0.6394 0.1261; neighbours 5 Li at 1.96–2.17 Å, 1 V at 2.05 Å
F ×2 at 0.2506 0.2541 0.5019; neighbours 5 Li at 2.01–2.17 Å, 1 V at 2.16 Å
Volume 67.9 Å³ per formula unit, formation energy -2.621 eV/atom